Relaxed crystal structure (computed, machine-learned potential, ±0.7 kcal/mol per atom)

Mg2Te3O9
Space group P2_1/c (No. 14), 56 atoms in the conventional cell
Cell: a = 9.312 Å, b = 7.122 Å, c = 12.609 Å, β = 124.66 °
Mg ×4 at 0.3877 0.8789 0.8654; neighbours 6 O at 2.08–2.43 Å
Mg ×4 at 0.3840 0.3803 0.8624; neighbours 6 O at 2.00–2.32 Å
Te ×4 at 0.0016 0.1315 0.7501; neighbours 6 O at 1.85–1.97 Å
Te ×4 at 0.2247 0.1118 0.5588; neighbours 4 O at 1.88–2.26 Å
Te ×4 at 0.2454 0.6211 0.5760; neighbours 3 O at 1.86–1.91 Å
O ×4 at 0.0702 0.5675 0.9261; neighbours 2 Te at 1.94–1.97 Å
O ×4 at 0.0767 0.1967 0.9228; neighbours 2 Te at 1.93–2.00 Å
O ×4 at 0.0030 0.8817 0.8030; neighbours 2 Te at 1.90 Å
O ×4 at 0.2332 0.6401 0.8138; neighbours 1 Te at 1.85 Å, 2 Mg at 2.08–2.19 Å
O ×4 at 0.2332 0.1192 0.8040; neighbours 1 Te at 1.86 Å, 2 Mg at 2.08–2.19 Å
O ×4 at 0.3248 0.8444 0.6764; neighbours 2 Te at 1.90–2.26 Å, 1 Mg at 2.12 Å
O ×4 at 0.3469 0.4226 0.6913; neighbours 1 Te at 1.86 Å, 1 Mg at 2.00 Å
O ×4 at 0.5713 0.1250 0.9499; neighbours 1 Te at 1.91 Å, 3 Mg at 2.14–2.32 Å
O ×4 at 0.5887 0.6154 0.9601; neighbours 1 Te at 1.88 Å, 3 Mg at 2.10–2.43 Å
Volume 171.9 Å³ per formula unit, formation energy -551 kcal/mol

* * *

Reactions of solids, 0 K

MgTe + CaCl2 ⟶ MgCl2 + CaTe   -1 ± 14 kJ/mol
Gd2S3 + Lu2O3 ⟶ Gd2O3 + Lu2S3   106 ± 20 kJ/mol
2 Li3N + 3 BeTe ⟶ 3 Li2Te + Be3N2   -985 ± 50 kJ/mol
YN + NdF3 ⟶ YF3 + NdN   32 ± 20 kJ/mol
2 K2Se + ZrI4 ⟶ 4 KI + ZrSe2   -516 ± 30 kJ/mol
Sr3N2 + Ga2Se3 ⟶ 3 SrSe + 2 GaN   -998 ± 30 kJ/mol
3 Li2Te + 2 NdF3 ⟶ 6 LiF + Nd2Te3   -109 ± 50 kJ/mol
K2O + ZnS ⟶ K2S + ZnO   -163 ± 11 kJ/mol

* * *

Median bond lengths in relaxed crystals

| bond | neighbours | average length, median (Å) | average length, middle 80% (Å) | crystals | example |
| --- | --- | --- | --- | --- | --- |
| Mg(II)–Te | 4 | 2.77 | 2.77–2.78 | 5 | MgCdTe2 |